# Crystal structures (computed, ±5 kJ/mol per atom)

MgIr2Ga
Space group Fm-3m (No. 225), 16 atoms in the conventional cell
Cell: a = 6.063 Å
Mg ×4 at 0.0000 0.0000 0.0000; neighbours 8 Ir at 2.63 Å, 6 Ga at 3.03 Å
Ga ×4 at 0.5000 0.5000 0.5000; neighbours 8 Ir at 2.63 Å, 6 Mg at 3.03 Å
Ir ×8 at 0.7500 0.7500 0.2500; neighbours 4 Ga at 2.63 Å, 4 Mg at 2.63 Å, 6 Ir at 3.03 Å
Volume 55.7 Å³ per formula unit, formation energy -177 kJ/mol
Same arrangement of atoms: YbPd2Bi, ZrRh2Cd, TiTc2Sb, Lu2OsCd

---

Li3MnF5
Space group P2_12_12_1 (No. 19), 36 atoms in the conventional cell
Cell: a = 5.609 Å, b = 6.500 Å, c = 10.190 Å
Li ×4 at 0.1709 0.1419 0.4924; neighbours 5 F at 1.85–2.12 Å
Li ×4 at 0.5832 0.5938 0.7360; neighbours 4 F at 1.78–1.90 Å
Li ×4 at 0.0904 0.7892 0.7577; neighbours 4 F at 1.82–1.92 Å
Mn ×4 at 0.6157 0.8854 0.5236; neighbours 7 F at 2.07–2.42 Å
F ×4 at 0.9528 0.9364 0.4319; neighbours 2 Li at 1.87–1.91 Å, 2 Mn at 2.14–2.33 Å
F ×4 at 0.0102 0.3535 0.5765; neighbours 3 Li at 1.83–2.03 Å, 1 Mn at 2.07 Å
F ×4 at 0.2779 0.9369 0.6314; neighbours 3 Li at 1.86–2.04 Å, 1 Mn at 2.22 Å
F ×4 at 0.6705 0.1419 0.6630; neighbours 3 Li at 1.78–2.12 Å, 1 Mn at 2.21 Å
F ×4 at 0.8463 0.7177 0.6498; neighbours 2 Li at 1.82–1.90 Å, 2 Mn at 2.13–2.42 Å
Volume 92.9 Å³ per formula unit, formation energy -2632 kJ/mol